# Tl4MgAl4O12 polymorphs (computed, from a machine-learned potential, ±7 meV/atom)

1) P1, 269.7 Å³ per formula unit, relative energy 19 meV/atom
   Mg: 4 O at 1.92–2.02 Å
   Al: 4 to 5 O at 1.73–1.96 Å
   Tl: 6 O at 2.04–3.10 Å
   O: 1 to 2 Al at 1.73–1.96 Å, 0 to 3 Tl at 2.04–3.10 Å, 0 to 1 Mg at 1.92–2.02 Å
2) Pm, 239.9 Å³ per formula unit, relative energy 46 meV/atom
   Mg: 4 O at 1.90–1.97 Å
   Al: 5 to 6 O at 1.77–2.20 Å
   Tl: 6 to 8 O at 2.08–3.13 Å
   O: 0 to 1 Mg at 1.90–1.97 Å, 2 to 3 Tl at 2.08–3.13 Å, 1 to 2 Al at 1.77–2.20 Å
3) P1, 264.6 Å³ per formula unit, relative energy 0 meV/atom
   Mg: 5 O at 1.92–2.42 Å
   Al: 4 to 5 O at 1.74–2.04 Å
   Tl: 5 to 6 O at 2.02–2.98 Å
   O: 0 to 1 Mg at 1.92–2.42 Å, 1 to 3 Tl at 2.02–2.98 Å, 1 to 2 Al at 1.74–2.04 Å
4) P1, 257.0 Å³ per formula unit, relative energy 3 meV/atom
   Mg: 4 O at 1.98–2.02 Å
   Al: 4 to 6 O at 1.72–2.06 Å
   Tl: 6 to 9 O at 2.11–3.03 Å
   O: 1 to 2 Al at 1.72–2.06 Å, 0 to 1 Mg at 1.98–2.02 Å, 1 to 4 Tl at 2.11–3.03 Å